## Crystal structure (calculated, machine-learned potential, ±0.05 eV/atom)

### MgTm2Ru
Space group Fm-3m (No. 225), 16 atoms in the conventional cell
Cell: a = 6.959 Å
Tm ×8 at 0.7500 0.7500 0.7500
Mg ×4 at 0.0000 0.0000 0.0000
Ru ×4 at 0.5000 0.5000 0.5000
Volume 84.3 Å³ per formula unit, formation energy -0.211 eV/atom